Lowest-energy products of mixtures of solids, 0 K (calculated, machine-learned potential)

PF5 + SiF4: no products of lower energy found

Tl2O3 + Y2O3: no products of lower energy found

WF6 + 2 Pr -> W + 2 PrF3
Formation energies (eV): WF6 -18.60; Pr 0.00; W 0.00; PrF3 -17.62.
ΔE = 1×(0.00) + 2×(-17.62) − 1×(-18.60) − 2×(0.00) = -16.64 ± 0.18 eV

PrI3 + LuI3: no products of lower energy found

Na2S + Pr2S3 -> 2 NaPrS2   -66 ± 18 kJ/mol
MoO2 + ThO2: no products of lower energy found
UTe3 + 2 Gd -> U + Gd2Te3   -464 ± 20 kJ/mol
2 SiTe2 + In2Te3 -> Te + 2 InSiTe3   -94 ± 40 kJ/mol
Tl2O + Zn -> 2 Tl + ZnO   -190 ± 8 kJ/mol
Al2Se3 + Gd2Se3: no products of lower energy found

SnTe + EuTe: no products of lower energy found
MgSe + Tm -> Mg + TmSe   -23 ± 3 kcal/mol
GaF3 + Nd -> Ga + NdF3   -135 ± 2 kcal/mol
11 YbCl3 + 5 Dy -> Dy5Cl11 + 11 YbCl2   -489 ± 18 kcal/mol

3 H2S + 2 Tb = 3 H2 + Tb2S3   -10.26 ± 0.6 eV
Bi2O3 + 2 Er = 2 Bi + Er2O3   -13.76 ± 0.14 eV
SnI2 + ErI3: no products of lower energy found